Crystal structures (calculated, machine-learned potential, ±5 kJ/mol per atom)

### KC10
Space group Im-3 (No. 204), 132 atoms in the conventional cell
Cell: a = 11.268 Å
K ×12 at 0.0000 0.7803 0.5000; neighbours 22 C at 3.13–3.45 Å, 5 K at 4.01–4.95 Å
C ×24 at 0.0000 0.3096 0.0632; neighbours 3 C at 1.43–1.44 Å, 3 K at 3.25–3.35 Å
C ×48 at 0.1035 0.2694 0.1270; neighbours 3 C at 1.42–1.44 Å, 2 K at 3.24–3.33 Å
C ×48 at 0.7050 0.7298 0.5638; neighbours 3 C at 1.42–1.44 Å, 2 K at 3.13–3.45 Å
Volume 119.2 Å³ per formula unit, formation energy 245 kJ/mol
Same arrangement of atoms: CsC10, SmC10, RbC10, EuC10

### KC
Space group Fm-3m (No. 225), 8 atoms in the conventional cell
Cell: a = 6.049 Å
K ×4 at 0.5000 0.0000 0.0000; neighbours 6 C at 3.02 Å, 12 K at 4.28 Å
C ×4 at 0.0000 0.0000 0.0000; neighbours 6 K at 3.02 Å
Volume 55.3 Å³ per formula unit, formation energy 406 kJ/mol
Same arrangement of atoms: YP, ScC, NpSb, CaC

### K4C
Space group I4/mmm (No. 139), 10 atoms in the conventional cell
Cell: a = 10.817 Å, c = 3.883 Å
K ×8 at 0.7765 0.0000 0.5000; neighbours 2 C at 3.10 Å, 9 K at 3.42–4.84 Å
C ×2 at 0.5000 0.5000 0.5000; neighbours 8 K at 3.10 Å
Volume 227.2 Å³ per formula unit, formation energy 418 kJ/mol

### KLaCO4
Space group Pcca (No. 54), 28 atoms in the conventional cell
Cell: a = 5.644 Å, b = 12.330 Å, c = 5.650 Å
K ×4 at 0.0000 0.8942 0.7500; neighbours 9 O at 2.63–2.92 Å
La ×4 at 0.0000 0.3979 0.2500; neighbours 8 O at 2.34–2.74 Å
C ×4 at 0.0000 0.7880 0.2500; neighbours 3 O at 1.28 Å
O ×4 at 0.5000 0.1079 0.2500; neighbours 1 C at 1.28 Å, 5 K at 2.63–2.83 Å
O ×8 at 0.6404 0.7362 0.6096; neighbours 1 C at 1.29 Å, 2 La at 2.74 Å, 2 K at 2.92 Å
O ×4 at 0.7500 0.5000 0.9948; neighbours 4 La at 2.34–2.38 Å
Volume 98.3 Å³ per formula unit, formation energy −1785 kJ/mol